Solid-state reactions, energies at 0 K (calculated, from a machine-learned potential)

Mg3N2 + Ga2Se3 -> 3 MgSe + 2 GaN   -3.62 ± 0.3 eV
Y2Te3 + 2 LaN -> 2 YN + La2Te3   -2.80 ± 0.3 eV


Sc2Se3 + 2 YI3 → 2 ScI3 + Y2Se3
Formation energies (kJ/mol): Sc2Se3 -950.3; YI3 -631.4; ScI3 -501.3; Y2Se3 -1059.7.
ΔE = 2×(-501.3) + 1×(-1059.7) − 1×(-950.3) − 2×(-631.4) ≈ 151 ± 40 kJ/mol

3 CsCl + AlBr3 → 3 CsBr + AlCl3
Formation energies (kJ/mol): CsCl -444; AlBr3 -497; CsBr -400; AlCl3 -711.
ΔE = 3×(-400) + 1×(-711) − 3×(-444) − 1×(-497) = -82 ± 7 kJ/mol

3 Na2Te + 2 LuI3 → 6 NaI + Lu2Te3
Formation energies (kJ/mol): Na2Te -321.5; LuI3 -557.7; NaI -289.9; Lu2Te3 -761.1.
ΔE = 6×(-289.9) + 1×(-761.1) − 3×(-321.5) − 2×(-557.7) ≈ -421 ± 50 kJ/mol

4 GaN + 3 ZrCl4 → 4 GaCl3 + Zr3N4
Formation energies (kJ/mol): GaN -132; ZrCl4 -988; GaCl3 -522; Zr3N4 -1137.
ΔE = 4×(-522) + 1×(-1137) − 4×(-132) − 3×(-988) = 267 ± 80 kJ/mol


3 K2S + Nd2Se3 -> 3 K2Se + Nd2S3   -30 ± 10 kcal/mol
6 KCl + Y2S3 -> 3 K2S + 2 YCl3   161 ± 9 kcal/mol
3 Ag2O + 2 LuCl3 -> 6 AgCl + Lu2O3   -160 ± 7 kcal/mol